Reactions of solids, 0 K (computed)

Li2Te + Ag2O ⟶ Li2O + Ag2Te   -251 ± 17 kJ/mol
3 Li2Se + 2 LuI3 ⟶ 6 LiI + Lu2Se3   -278 ± 50 kJ/mol
2 MgCl2 + ZrF4 ⟶ 2 MgF2 + ZrCl4   -37 ± 8 kJ/mol
2 Ag3N + Nd2Te3 ⟶ 3 Ag2Te + 2 NdN   -514 ± 40 kJ/mol
Ag3N + LuF3 ⟶ 3 AgF + LuN   366 ± 30 kJ/mol
4 LuCl3 + 3 HfBr4 ⟶ 4 LuBr3 + 3 HfCl4   -143 ± 20 kJ/mol
Li2Te + ZnCl2 ⟶ 2 LiCl + ZnTe   -169 ± 17 kJ/mol
CaBr2 + SrS ⟶ CaS + SrBr2   -34 ± 11 kJ/mol
Al2Se3 + 2 GaBr3 ⟶ 2 AlBr3 + Ga2Se3   -98 ± 40 kJ/mol
Na2Se + ZnCl2 ⟶ 2 NaCl + ZnSe   -217 ± 17 kJ/mol

Li2Te + 2 AgI = 2 LiI + Ag2Te
Formation energies (eV): Li2Te -3.6041; AgI -0.6455; LiI -2.8201; Ag2Te -0.3415.
ΔE = 2×(-2.8201) + 1×(-0.3415) − 1×(-3.6041) − 2×(-0.6455) ≈ -1.09 ± 0.2 eV

2 Lu2Se3 + 3 ZrBr4 = 4 LuBr3 + 3 ZrSe2
Formation energies (eV): Lu2Se3 -10.598; ZrBr4 -7.223; LuBr3 -7.962; ZrSe2 -4.563.
ΔE = 4×(-7.962) + 3×(-4.563) − 2×(-10.598) − 3×(-7.223) ≈ -2.67 ± 0.8 eV

K3N + AlI3 = 3 KI + AlN
Formation energies (eV): K3N 1.928; AlI3 -3.139; KI -3.407; AlN -3.260.
ΔE = 3×(-3.407) + 1×(-3.260) − 1×(1.928) − 1×(-3.139) ≈ -12.27 ± 0.3 eV